Crystal structures (calculated, ±5 kJ/mol per atom)

Er2PdCu
Space group Fm-3m (No. 225), 16 atoms in the conventional cell
Cell: a = 6.850 Å
Er ×8 at 0.2500 0.7500 0.2500; neighbours 4 Pd at 2.97 Å, 4 Cu at 2.97 Å, 6 Er at 3.43 Å
Cu ×4 at 0.0000 0.0000 0.0000; neighbours 8 Er at 2.97 Å
Pd ×4 at 0.5000 0.0000 0.0000; neighbours 8 Er at 2.97 Å
Volume 80.4 Å³ per formula unit, formation energy -231 kJ/mol

RbCu3Er2S5
Space group Cmcm (No. 63), 44 atoms in the conventional cell
Cell: a = 3.928 Å, b = 13.811 Å, c = 16.271 Å
Rb ×4 at 0.5000 0.4338 0.2500; neighbours 9 S at 3.27–4.24 Å
Er ×8 at 0.0000 0.1914 0.0942; neighbours 6 S at 2.63–2.77 Å
Cu ×8 at 0.0000 0.4166 0.4619; neighbours 4 S at 2.36–2.51 Å
Cu ×4 at 0.5000 0.1516 0.2500; neighbours 4 S at 2.32–2.52 Å
S ×8 at 0.5000 0.3293 0.0693; neighbours 2 Cu at 2.36 Å, 3 Er at 2.68–2.77 Å, 1 Rb at 3.27 Å
S ×4 at 0.5000 0.2591 0.7500; neighbours 2 Cu at 2.32 Å, 2 Er at 2.63 Å, 3 Rb at 3.31–4.24 Å
S ×8 at 0.0000 0.4381 0.6151; neighbours 3 Cu at 2.37–2.52 Å, 2 Er at 2.68 Å, 2 Rb at 3.44 Å
Volume 220.7 Å³ per formula unit, formation energy -1598 kJ/mol

RbCu3Er2Se5
Space group Cmcm (No. 63), 44 atoms in the conventional cell
Cell: a = 4.093 Å, b = 14.346 Å, c = 16.860 Å
Rb ×4 at 0.0000 0.0620 0.7500; neighbours 9 Se at 3.39–4.43 Å
Er ×8 at 0.5000 0.3089 0.5938; neighbours 6 Se at 2.75–2.89 Å
Cu ×8 at 0.5000 0.0843 0.5312; neighbours 4 Se at 2.47–2.53 Å
Cu ×4 at 0.0000 0.3435 0.7500; neighbours 4 Se at 2.42–2.63 Å
Se ×8 at 0.5000 0.0599 0.3827; neighbours 3 Cu at 2.53–2.63 Å, 2 Er at 2.81 Å, 2 Rb at 3.50 Å
Se ×4 at 0.0000 0.2470 0.2500; neighbours 2 Cu at 2.42 Å, 2 Er at 2.75 Å, 3 Rb at 3.42–4.43 Å
Se ×8 at 0.5000 0.3307 0.4291; neighbours 2 Cu at 2.47 Å, 3 Er at 2.80–2.89 Å, 1 Rb at 3.39 Å
Volume 247.5 Å³ per formula unit, formation energy -1458 kJ/mol

Er2RuCu
Space group Fm-3m (No. 225), 16 atoms in the conventional cell
Cell: a = 6.743 Å
Er ×8 at 0.7500 0.7500 0.2500; neighbours 4 Ru at 2.92 Å, 4 Cu at 2.92 Å, 6 Er at 3.37 Å
Cu ×4 at 0.0000 0.5000 0.0000; neighbours 8 Er at 2.92 Å, 6 Ru at 3.37 Å
Ru ×4 at 0.0000 0.0000 0.0000; neighbours 8 Er at 2.92 Å, 6 Cu at 3.37 Å
Volume 76.7 Å³ per formula unit, formation energy -140 kJ/mol